Crystal structures (computed, ±0.05 eV per atom)

Bi3NbO7
Space group P1 (No. 1), 11 atoms in the conventional cell
Cell: a = 3.662 Å, b = 3.826 Å, c = 12.792 Å, α = 84.02 °, β = 82.84 °, γ = 69.07 °
Nb ×1 at 0.5928 0.4576 0.5046
Bi ×1 at 0.9552 0.0895 0.9910
Bi ×1 at 0.3021 0.1853 0.2718
Bi ×1 at 0.6268 0.8859 0.7328
O ×1 at 0.5234 0.6497 0.3583
O ×1 at 0.9012 0.9959 0.1892
O ×1 at 0.7278 0.8882 0.5476
O ×1 at 0.1344 0.2777 0.4667
O ×1 at 0.0280 0.1139 0.8183
O ×1 at 0.4042 0.4600 0.6578
O ×1 at 0.6005 0.7448 0.9843
Volume 165.7 Å³ per formula unit, formation energy -17.23 eV per formula unit

---

NiTi2H
Space group Fd-3m (No. 227), 128 atoms in the conventional cell, origin choice 2
Cell: a = 11.370 Å
Ti ×48 at 0.8750 0.3750 0.1852
Ti ×16 at 0.0000 0.2500 0.7500
Ni ×32 at 0.7843 0.4657 0.9657
H ×16 at 0.5000 0.7500 0.2500
H ×8 at 0.6250 0.6250 0.1250
H ×8 at 0.8750 0.3750 0.8750
Volume 45.9 Å³ per formula unit, formation energy -1.17 eV per formula unit

---

BaPt
Space group P6_3/mmc (No. 194), 4 atoms in the conventional cell
Cell: a = 5.028 Å, c = 5.438 Å
Ba ×2 at 0.6667 0.3333 0.7500
Pt ×2 at 0.0000 0.0000 0.5000
Volume 59.5 Å³ per formula unit, formation energy -1.37 eV per formula unit

---

Y5Co2Te2
Space group Cmcm (No. 63), 36 atoms in the conventional cell
Cell: a = 3.923 Å, b = 14.989 Å, c = 14.938 Å
Y ×8 at 0.0000 0.0372 0.6215
Y ×8 at 0.0000 0.2564 0.1277
Y ×4 at 0.0000 0.3944 0.7500
Co ×4 at 0.5000 0.0885 0.7500
Co ×4 at 0.0000 0.1791 0.7500
Te ×8 at 0.0000 0.3831 0.5381
Volume 219.6 Å³ per formula unit, formation energy -7.66 eV per formula unit

---

LiSm4Mo4O14
Space group F-43m (No. 216), 92 atoms in the conventional cell
Cell: a = 10.333 Å
Li ×4 at 0.5000 0.5000 0.5000
Sm ×16 at 0.6257 0.6257 0.8743
Mo ×16 at 0.3626 0.3626 0.3626
O ×24 at 0.7500 0.7500 0.0279
O ×24 at 0.0000 0.7006 0.0000
O ×4 at 0.7500 0.7500 0.7500
O ×4 at 0.0000 0.0000 0.0000
Volume 275.8 Å³ per formula unit, formation energy -62.04 eV per formula unit

---

BaFe2N2
Space group C2/c (No. 15), 20 atoms in the conventional cell
Cell: a = 12.818 Å, b = 4.501 Å, c = 5.698 Å, β = 115.91 °
Ba ×4 at 0.0000 0.3022 0.2500
Fe ×8 at 0.7728 0.0767 0.6747
N ×8 at 0.1443 0.1624 0.0216
Volume 73.9 Å³ per formula unit, formation energy -1.66 eV per formula unit

---

Li2ScCPO7
Space group P2_1/m (No. 11), 24 atoms in the conventional cell
Cell: a = 4.797 Å, b = 6.492 Å, c = 8.720 Å, β = 93.13 °
Li ×4 at 0.7095 0.0003 0.8028
Sc ×2 at 0.2709 0.2500 0.6409
P ×2 at 0.2218 0.7500 0.5909
C ×2 at 0.2369 0.2500 0.9353
O ×2 at 0.7907 0.7500 0.9225
O ×2 at 0.4780 0.2500 0.8751
O ×2 at 0.0242 0.2500 0.8357
O ×4 at 0.3329 0.9406 0.6754
O ×2 at 0.6917 0.2500 0.5772
O ×2 at 0.8998 0.7500 0.5810
Volume 135.6 Å³ per formula unit, formation energy -31.67 eV per formula unit

---

CrC8N6
Space group P-1 (No. 2), 15 atoms in the conventional cell
Cell: a = 5.163 Å, b = 7.161 Å, c = 7.197 Å, α = 60.29 °, β = 70.76 °, γ = 71.03 °
Cr ×1 at 0.5000 0.0000 0.0000
C ×2 at 0.0743 0.3511 0.3492
C ×2 at 0.9246 0.2252 0.5524
C ×2 at 0.9241 0.5536 0.2241
C ×2 at 0.3503 0.2693 0.2665
N ×2 at 0.7868 0.1327 0.7196
N ×2 at 0.7858 0.7202 0.1324
N ×2 at 0.5753 0.1979 0.1946
Volume 213.9 Å³ per formula unit, formation energy 5.88 eV per formula unit

---

Crystal structures (±0.7 kcal/mol per atom)

### Li2Co3MnO8
Space group C2/m (No. 12), 28 atoms in the conventional cell
Cell: a = 9.651 Å, b = 5.597 Å, c = 5.757 Å, β = 124.29 °
Li ×2 at 0.0000 0.5000 0.5000; neighbours 6 O at 2.11 Å
Li ×2 at 0.5000 0.5000 0.5000; neighbours 6 O at 2.11 Å
Mn ×2 at 0.0000 0.0000 0.0000; neighbours 6 O at 1.90 Å
Co ×2 at 0.5000 0.0000 0.0000; neighbours 6 O at 1.89–1.92 Å
Co ×4 at 0.2500 0.2500 0.0000; neighbours 6 O at 1.87–1.89 Å
O ×4 at 0.7361 0.0000 0.2005; neighbours 3 Co at 1.87–1.89 Å, 1 Li at 2.12 Å
O ×4 at 0.2624 0.5000 0.7929; neighbours 2 Co at 1.89 Å, 1 Mn at 1.90 Å, 1 Li at 2.11 Å
O ×8 at 0.0134 0.2486 0.7874; neighbours 2 Co at 1.89–1.92 Å, 1 Mn at 1.91 Å, 2 Li at 2.11 Å
Volume 128.5 Å³ per formula unit, formation energy -519 kcal/mol

### Na2Zn5Sn3S12O48
Space group P1 (No. 1), 210 atoms in the conventional cell
Cell: a = 8.333 Å, b = 14.430 Å, c = 22.415 Å, α = 90.20 °, β = 90.07 °, γ = 90.02 °
Na: neighbours 6 to 7 O at 2.32–3.03 Å
Zn: neighbours 6 O at 1.99–2.21 Å
Sn: neighbours 6 O at 1.98–2.07 Å
S: neighbours 4 O at 1.43–1.54 Å
O: neighbours 1 S at 1.43–1.54 Å, 0 to 1 Zn at 1.99–2.21 Å, 0 to 1 Sn at 1.98–2.07 Å, 0 to 1 Na at 2.32–3.03 Å
Volume 898.4 Å³ per formula unit, formation energy -2737 kcal/mol

### MgDyTiS4
Space group Imma (No. 74), 28 atoms in the conventional cell
Cell: a = 7.456 Å, b = 7.708 Å, c = 10.718 Å
Dy ×4 at 0.0000 0.0000 0.5000; neighbours 6 S at 2.68–2.71 Å
Mg ×4 at 0.5000 0.7500 0.6275; neighbours 4 S at 2.42–2.48 Å
Ti ×4 at 0.7500 0.2500 0.7500; neighbours 6 S at 2.50–2.55 Å
S ×8 at 0.5000 0.0243 0.7478; neighbours 1 Mg at 2.48 Å, 2 Ti at 2.55 Å, 1 Dy at 2.71 Å
S ×8 at 0.2491 0.2500 0.5163; neighbours 1 Mg at 2.42 Å, 1 Ti at 2.50 Å, 2 Dy at 2.68 Å
Volume 154.0 Å³ per formula unit, formation energy -296 kcal/mol

### Mg6CdNbO8
Space group P4/mmm (No. 123), 16 atoms in the conventional cell
Cell: a = 4.371 Å, c = 8.641 Å
Mg ×1 at 0.5000 0.5000 0.5000; neighbours 6 O at 2.05–2.19 Å
Mg ×1 at 0.0000 0.0000 0.5000; neighbours 6 O at 2.02–2.19 Å
Mg ×4 at 0.5000 0.0000 0.2608; neighbours 6 O at 2.07–2.25 Å
Nb ×1 at 0.5000 0.5000 0.0000; neighbours 6 O at 2.19–2.27 Å
Cd ×1 at 0.0000 0.0000 0.0000; neighbours 6 O at 2.19–2.30 Å
O ×2 at 0.5000 0.5000 0.2626; neighbours 5 Mg at 2.05–2.19 Å, 1 Nb at 2.27 Å
O ×2 at 0.0000 0.0000 0.2664; neighbours 5 Mg at 2.02–2.19 Å, 1 Cd at 2.30 Å
O ×2 at 0.5000 0.0000 0.0000; neighbours 2 Nb at 2.19 Å, 2 Cd at 2.19 Å, 2 Mg at 2.25 Å
O ×2 at 0.5000 0.0000 0.5000; neighbours 6 Mg at 2.07–2.19 Å
Volume 165.1 Å³ per formula unit, formation energy -932 kcal/mol